Crystal structures of Sr4CaY2Ru2O12 (computed, ±3 kcal/mol)

A) P1, 291.1 Å³ per formula unit, relative energy 0.0 kcal/mol; a = 5.752 Å, b = 6.055 Å, c = 8.383 Å, α = 85.8 °, β = 89.1 °, γ = 89.0 °
   Sr: 7 to 10 O at 2.30–3.32 Å
   Ca: 7 O at 2.21–3.08 Å
   Y: 6 O at 2.13–2.53 Å
   Ru: 6 O at 1.93–2.14 Å
   O: 1 Ru at 1.93–2.14 Å, 1 Y at 2.13–2.53 Å, 2 to 4 Sr at 2.30–3.32 Å, 0 to 1 Ca at 2.21–3.08 Å

B) P1, 293.2 Å³ per formula unit, relative energy 0.2 kcal/mol; a = 5.896 Å, b = 6.055 Å, c = 8.239 Å, α = 87.5 °, β = 87.1 °, γ = 87.4 °
   Sr: 7 to 10 O at 2.31–3.37 Å
   Ca: 6 O at 2.19–3.07 Å
   Y: 6 O at 2.12–2.92 Å
   Ru: 6 O at 1.93–2.16 Å
   O: 1 Ru at 1.93–2.16 Å, 0 to 1 Ca at 2.19–3.07 Å, 1 Y at 2.12–2.92 Å, 2 to 4 Sr at 2.31–3.37 Å

---

Crystal structures of Sr4Cu3Mn2S4O4 (±7 meV/atom)

A) Ima2, 272.2 Å³ per formula unit, energy above the lowest 0 meV/atom; a = 17.018 Å, b = 5.656 Å, c = 11.312 Å
   Sr: 4 O at 2.59–2.64 Å, 4 S at 3.05–3.09 Å
   Mn: 4 O at 1.91–2.12 Å, 2 S at 2.87–2.92 Å
   Cu: 4 S at 2.39–2.43 Å
   S: 3 Cu at 2.39–2.43 Å, 1 Mn at 2.87–2.92 Å, 4 Sr at 3.05–3.09 Å
   O: 2 Mn at 1.91–2.12 Å, 4 Sr at 2.59–2.64 Å
B) P2, 272.2 Å³ per formula unit, energy above the lowest 2 meV/atom; a = 5.653 Å, b = 5.652 Å, c = 8.973 Å, β = 108.3 °
   Sr: 4 O at 2.60–2.66 Å, 4 S at 3.06–3.08 Å
   Mn: 4 O at 1.91–2.09 Å, 2 S at 2.87–2.92 Å
   Cu: 4 S at 2.40–2.43 Å
   S: 3 Cu at 2.40–2.43 Å, 1 Mn at 2.87–2.92 Å, 4 Sr at 3.06–3.08 Å
   O: 2 Mn at 1.91–2.09 Å, 4 Sr at 2.60–2.66 Å

---

Crystal structures of Sr4Fe3MoO12

1) Im-3m, 236.7 Å³ per formula unit, relative energy 6 meV/atom; a = 7.794 Å
   Sr: 12 O at 2.76 Å
   Fe: 6 O at 1.95–2.01 Å
   Mo: 6 O at 1.89 Å
   O: 0 to 1 Mo at 1.89 Å, 1 to 2 Fe at 1.95–2.01 Å, 4 Sr at 2.76 Å
2) P4/mmm, 236.7 Å³ per formula unit, relative energy 0 meV/atom; a = 5.489 Å, c = 7.857 Å
   Sr: 12 O at 2.68–2.84 Å
   Fe: 6 O at 1.89–2.04 Å
   Mo: 6 O at 1.89 Å
   O: 0 to 1 Mo at 1.89 Å, 1 to 2 Fe at 1.89–2.04 Å, 4 Sr at 2.68–2.84 Å

---

Crystal structures of Sr4Fe4O11 (±3 kcal/mol)

A) Cmmm, 227.5 Å³ per formula unit, relative energy 0.0 kcal/mol; a = 7.656 Å, b = 10.920 Å, c = 5.441 Å
   Sr: 10 to 12 O at 2.50–2.96 Å
   Fe: 5 to 6 O at 1.84–2.04 Å
   O: 2 Fe at 1.84–2.04 Å, 4 Sr at 2.50–2.96 Å
B) Pnnm, 229.5 Å³ per formula unit, relative energy 9.9 kcal/mol; a = 5.471 Å, b = 10.877 Å, c = 7.712 Å
   Sr: 11 O at 2.63–2.82 Å
   Fe: 5 to 6 O at 1.83–2.05 Å
   O: 2 Fe at 1.83–2.05 Å, 4 Sr at 2.63–2.82 Å